# Crystal structures (calculated, from a machine-learned potential, ±3 kJ/mol per atom)

### BaPrO3
Space group R-3c (No. 167), 30 atoms in the conventional cell
Cell: a = 6.202 Å, c = 14.945 Å
Ba ×6 at 0.0000 0.0000 0.2500
Pr ×6 at 0.0000 0.0000 0.5000
O ×18 at 0.1005 0.7672 0.5833
Volume 83.0 Å³ per formula unit, formation energy -1559 kJ/mol

### Ba2PrPtO6
Space group Fm-3m (No. 225), 40 atoms in the conventional cell
Cell: a = 8.365 Å
Ba ×8 at 0.2500 0.7500 0.7500
Pr ×4 at 0.0000 0.5000 0.5000
Pt ×4 at 0.0000 0.0000 0.5000
O ×24 at 0.0000 0.5000 0.7602
Volume 146.3 Å³ per formula unit, formation energy -2464 kJ/mol